## Crystal structures of LaAlO3 (computed, from a machine-learned potential, ±3 kJ/mol)

A) Pm-3m, 53.5 Å³ per formula unit, relative energy 1.0 kJ/mol; a = 3.769 Å
   La: 12 O at 2.67 Å
   Al: 6 O at 1.88 Å
   O: 2 Al at 1.88 Å, 4 La at 2.67 Å

B) P-1, 68.2 Å³ per formula unit, relative energy 69.3 kJ/mol; a = 6.745 Å, b = 7.809 Å, c = 7.999 Å, α = 102.8 °, β = 92.9 °, γ = 93.1 °
   La: 7 to 9 O at 2.37–3.23 Å
   Al: 4 O at 1.72–1.80 Å
   O: 1 to 2 Al at 1.72–1.80 Å, 2 to 3 La at 2.37–3.23 Å

C) R-3c, 53.8 Å³ per formula unit, relative energy 0.0 kJ/mol; a = 5.344 Å, c = 13.042 Å
   La: 12 O at 2.52–2.82 Å
   Al: 6 O at 1.89 Å
   O: 2 Al at 1.89 Å, 4 La at 2.52–2.82 Å

## Crystal structures of LaAs2 (±7 meV/atom)

A) P2_1/c, 73.7 Å³ per formula unit, relative energy 0 meV/atom
   La: 10 As at 3.04–4.03 Å, 6 La at 4.12–4.64 Å
   As: 1 to 2 As at 2.48–2.50 Å, 5 La at 3.04–4.03 Å
B) Cc, 74.0 Å³ per formula unit, relative energy 14 meV/atom
   La: 9 to 10 As at 3.05–3.84 Å, 8 La at 4.00–5.01 Å
   As: 1 to 2 As at 2.45–2.56 Å, 4 to 5 La at 3.05–3.84 Å

## Crystal structures of LaAu (±0.3 kcal/mol)

1) Cmcm, 53.9 Å³ per formula unit, energy above the lowest 0.0 kcal/mol
   La: 7 Au at 3.15–3.21 Å, 10 La at 3.94–4.77 Å
   Au: 2 Au at 3.07 Å, 7 La at 3.15–3.21 Å
2) Pnma, 53.7 Å³ per formula unit, energy above the lowest 0.0 kcal/mol
   La: 7 Au at 3.15–3.19 Å, 10 La at 3.95–4.82 Å
   Au: 2 Au at 3.05 Å, 7 La at 3.15–3.19 Å

## Crystal structures of LaAuO2 (±0.6 kcal/mol)

1) R-3m, 76.5 Å³ per formula unit, relative energy 0.0 kcal/mol; a = 3.859 Å, c = 17.803 Å
   La (0.667, 0.333, 0.333): 6 O at 2.43 Å
   Au (0.333, 0.667, 0.167): 2 O at 2.00 Å
   O (0.333, 0.667, 0.279): 1 Au at 2.00 Å, 3 La at 2.43 Å

2) P6_3/mmc, 76.5 Å³ per formula unit, relative energy 0.0 kcal/mol; a = 3.859 Å, c = 11.869 Å
   La (0.000, 0.000, 0.500): 6 O at 2.43 Å
   Au (0.333, 0.667, 0.250): 2 O at 1.99 Å
   O (0.333, 0.667, 0.082): 1 Au at 1.99 Å, 3 La at 2.43 Å

## Crystal structures of LaB2C2 (±7 meV/atom)

1) P4/mbm, 57.1 Å³ per formula unit, energy above the lowest 0 meV/atom; a = 5.387 Å, c = 3.938 Å
   La (0.500, 0.500, 0.000): 8 C at 2.82 Å, 8 B at 2.87 Å, 6 La at 3.81–3.94 Å
   B (0.638, 0.138, 0.500): 3 C at 1.53–1.62 Å, 4 La at 2.87 Å
   C (0.661, 0.839, 0.500): 3 B at 1.53–1.62 Å, 4 La at 2.82 Å
2) P4_2/mmc, 57.8 Å³ per formula unit, energy above the lowest 153 meV/atom; a = 3.823 Å, c = 7.903 Å
   La (0.500, 0.500, 0.750): 8 C at 2.84 Å, 8 B at 2.87 Å, 6 La at 3.82–3.95 Å
   B (0.000, 0.284, 0.500): 2 C at 1.62 Å, 1 B at 1.65 Å, 4 La at 2.87 Å
   C (0.000, 0.313, 0.000): 1 C at 1.43 Å, 2 B at 1.62 Å, 4 La at 2.84 Å

## Crystal structures of LaBiS2O

a) P4/nmm, 113.3 Å³ per formula unit, relative energy 329 meV/atom
   La: 6 S at 2.61–3.14 Å
   Bi: 4 O at 2.33 Å, 4 S at 3.16 Å
   S: 1 La at 2.61 Å, 4 Bi at 3.16 Å
   S: 5 La at 2.89–3.14 Å
   O: 4 Bi at 2.33 Å

b) P2_1/m, 113.1 Å³ per formula unit, relative energy 0 meV/atom
   La: 4 O at 2.37 Å, 5 S at 3.18–3.89 Å
   Bi: 6 S at 2.48–3.39 Å
   S: 5 Bi at 2.70–3.39 Å
   S: 1 Bi at 2.48 Å, 5 La at 3.18–3.89 Å
   O: 4 La at 2.37 Å